# LiVP4O12 polymorphs (computed, from a machine-learned potential, ±7 meV/atom)

1) Pbcn, 237.5 Å³ per formula unit, relative energy 0 meV/atom
   Li: 4 O at 1.88–2.05 Å
   V: 6 O at 1.97–2.00 Å
   P: 4 O at 1.46–1.60 Å
   O: 1 to 2 P at 1.46–1.60 Å, 0 to 1 Li at 1.88–2.05 Å, 0 to 1 V at 1.97–2.00 Å

2) C2/c, 205.2 Å³ per formula unit, relative energy 1 meV/atom
   Li: 6 O at 1.94–2.18 Å
   V: 6 O at 1.97–2.01 Å
   P: 4 O at 1.45–1.60 Å
   O: 1 to 2 P at 1.45–1.60 Å, 0 to 1 V at 1.97–2.01 Å, 0 to 1 Li at 1.94–2.18 Å

3) C2/c, 206.5 Å³ per formula unit, relative energy 1 meV/atom
   Li: 6 O at 1.89–2.37 Å
   V: 6 O at 1.97–2.05 Å
   P: 4 O at 1.45–1.61 Å
   O: 1 to 2 P at 1.45–1.61 Å, 0 to 1 V at 1.97–2.05 Å, 0 to 1 Li at 1.89–2.37 Å


# Li4VP2O9 polymorphs

1) Pnma, 231.5 Å³ per formula unit, energy above the lowest 64 meV/atom
   Li: 3 to 4 O at 1.87–2.41 Å
   V: 6 O at 1.65–2.06 Å
   P: 4 O at 1.51–1.55 Å
   O: 0 to 1 P at 1.51–1.55 Å, 0 to 2 V at 1.65–2.06 Å, 0 to 3 Li at 1.87–2.41 Å
2) Pna2_1, 177.0 Å³ per formula unit, energy above the lowest 28 meV/atom
   Li: 4 to 5 O at 1.87–2.22 Å
   V: 5 O at 1.61–1.99 Å
   P: 4 O at 1.49–1.59 Å
   O: 0 to 1 P at 1.49–1.59 Å, 0 to 1 V at 1.61–1.99 Å, 1 to 3 Li at 1.87–2.22 Å
3) C2, 168.7 Å³ per formula unit, energy above the lowest 0 meV/atom
   Li: 3 to 6 O at 1.79–2.39 Å
   V: 6 O at 1.65–2.05 Å
   P: 4 O at 1.50–1.57 Å
   O: 0 to 1 P at 1.50–1.57 Å, 1 to 3 Li at 1.79–2.39 Å, 0 to 2 V at 1.65–2.05 Å


# Average Li voltages between lowest structures, 0 K

composition without Li  step                       Li per unit of it  voltage against Li metal (V)  ± (V)
V2P2O9                  V2P2O9 to LiV2P2O9         0 to 1             3.16                          0.15
V2P3O11                 V2P3O11 to LiV2P3O11       0 to 1             3.56                          0.17
V2P3O12                 Li7V16P24O96 to LiV2P3O12  0.88 to 1          5.97                          1
V2P3O12                 LiV2P3O12 to Li2V2P3O12    1 to 2             4.02                          0.17
V2P3O12                 Li2V2P3O12 to Li3V2P3O12   2 to 3             3.54                          0.18
V2P3O12                 Li3V2P3O12 to Li4V2P3O12   3 to 4             1.87                          0.18


# Relaxed crystal structures (±0.7 kcal/mol per atom)

Li2V2P3O12
Space group P-1 (No. 2), 38 atoms in the conventional cell
Cell: a = 8.141 Å, b = 8.290 Å, c = 8.763 Å, α = 117.94 °, β = 90.34 °, γ = 119.21 °
Li ×2 at 0.0854 0.4109 0.1447; neighbours 4 O at 1.94–1.99 Å
Li ×2 at 0.3307 0.0695 0.1418; neighbours 4 O at 1.94–2.08 Å
V ×2 at 0.3565 0.7042 0.0584; neighbours 6 O at 1.95–2.08 Å
V ×2 at 0.1446 0.2809 0.4332; neighbours 6 O at 1.82–2.02 Å
P ×2 at 0.4684 0.5042 0.2546; neighbours 4 O at 1.50–1.55 Å
P ×2 at 0.7547 0.2200 0.2518; neighbours 4 O at 1.51–1.56 Å
P ×2 at 0.0313 0.7850 0.2435; neighbours 4 O at 1.51–1.54 Å
O ×2 at 0.4980 0.6645 0.2041; neighbours 1 P at 1.50 Å, 1 V at 1.95 Å
O ×2 at 0.2596 0.3817 0.2669; neighbours 1 P at 1.53 Å, 1 Li at 1.94 Å, 1 V at 2.02 Å
O ×2 at 0.6168 0.6298 0.4421; neighbours 1 P at 1.55 Å, 1 V at 1.82 Å
O ×2 at 0.7930 0.2430 0.0871; neighbours 1 P at 1.56 Å, 2 Li at 1.99–2.08 Å, 1 V at 2.08 Å
O ×2 at 0.9007 0.1663 0.2899; neighbours 1 P at 1.54 Å, 1 V at 1.85 Å
O ×2 at 0.5420 0.0352 0.2015; neighbours 1 P at 1.52 Å, 1 Li at 1.98 Å, 1 V at 2.02 Å
O ×2 at 0.1767 0.7128 0.2105; neighbours 1 P at 1.54 Å, 1 V at 1.99 Å, 1 Li at 1.99 Å
O ×2 at 0.8465 0.6202 0.0782; neighbours 1 P at 1.53 Å, 1 Li at 1.97 Å, 1 V at 2.00 Å
O ×2 at 0.4980 0.3244 0.1194; neighbours 1 P at 1.54 Å, 1 V at 1.96 Å, 1 Li at 1.99 Å
O ×2 at 0.0181 0.1945 0.5854; neighbours 1 P at 1.51 Å, 1 V at 1.88 Å
O ×2 at 0.8712 0.9918 0.7388; neighbours 1 P at 1.54 Å, 1 Li at 1.94 Å, 1 V at 1.98 Å
O ×2 at 0.1965 0.5677 0.5829; neighbours 1 P at 1.51 Å, 1 V at 1.91 Å
Volume 217.2 Å³ per formula unit, formation energy -1131 kcal/mol

Li5V3P8O29
Space group P1 (No. 1), 90 atoms in the conventional cell
Cell: a = 9.548 Å, b = 9.600 Å, c = 13.933 Å, α = 88.48 °, β = 87.96 °, γ = 60.40 °
Li: neighbours 3 to 5 O at 1.82–2.30 Å
V: neighbours 6 O at 1.75–2.03 Å
P: neighbours 4 O at 1.45–1.62 Å
O: neighbours 1 to 2 P at 1.45–1.62 Å, 0 to 2 Li at 1.82–2.30 Å, 0 to 1 V at 1.75–2.03 Å
Volume 554.9 Å³ per formula unit, formation energy -2567 kcal/mol